## Lowest-energy products of mixtures of solids, 0 K (calculated)

CoF2 + UF6: no products of lower energy found

3 HgTe + 2 Gd -> 3 Hg + Gd2Te3
Formation energies (kcal/mol): HgTe -9.4; Gd 0.0; Hg 0.0; Gd2Te3 -189.0.
ΔE = 3×(0.0) + 1×(-189.0) − 3×(-9.4) − 2×(0.0) ≈ -161 ± 7 kcal/mol

3 EuO + 2 Sc -> 3 Eu + Sc2O3
Formation energies (kcal/mol): EuO -142.5; Sc 0.0; Eu 0.0; Sc2O3 -459.5.
ΔE = 3×(0.0) + 1×(-459.5) − 3×(-142.5) − 2×(0.0) ≈ -32 ± 4 kcal/mol

CeS2 + 2 Er2S3 -> ErS2 + CeEr3S6
Formation energies (kcal/mol): CeS2 -146; Er2S3 -276; ErS2 -139; CeEr3S6 -562.
ΔE = 1×(-139) + 1×(-562) − 1×(-146) − 2×(-276) = -3 ± 7 kcal/mol

---

3 PtS2 + 4 Nd → 3 Pt + 2 Nd2S3   -2015 ± 40 kJ/mol
NbF5 + BF3: no products of lower energy found
Ce2S3 + Ac2S3: no products of lower energy found
Yb2O3 + 18 Ti → 2 Yb + 3 Ti6O   -10 ± 40 kJ/mol
PbBr2 + CoBr2: no products of lower energy found
2 OsO2 + 3 Mn → 2 Os + Mn3O4   -847 ± 17 kJ/mol

---

TiCl4 + BCl3: no products of lower energy found

MnS + Pm -> Mn + PmS
Formation energies (kcal/mol): MnS -52; Pm 0; Mn 0; PmS -110.
ΔE = 1×(0) + 1×(-110) − 1×(-52) − 1×(0) = -58 ± 2 kcal/mol

GeI2 + InI3: no products of lower energy found

SbCl3 + Ti -> Sb + TiCl3
Formation energies (kcal/mol): SbCl3 -93.4; Ti 0.0; Sb 0.0; TiCl3 -172.6.
ΔE = 1×(0.0) + 1×(-172.6) − 1×(-93.4) − 1×(0.0) ≈ -79 ± 2 kcal/mol

HfS2 + Tc: no products of lower energy found

SnS + Eu2S3 -> Eu2SnS4
Formation energies (kcal/mol): SnS -24.5; Eu2S3 -232.0; Eu2SnS4 -267.9.
ΔE = 1×(-267.9) − 1×(-24.5) − 1×(-232.0) ≈ -11 ± 4 kcal/mol

EuI2 + GeI4: no products of lower energy found

5 SnF4 + 4 Ta -> 5 Sn + 4 TaF5
Formation energies (kcal/mol): SnF4 -298; Ta 0; Sn 0; TaF5 -460.
ΔE = 5×(0) + 4×(-460) − 5×(-298) − 4×(0) = -350 ± 13 kcal/mol

---

PtS + Tm2S3: no products of lower energy found

3 SiF4 + 4 Sm ⟶ 3 Si + 4 SmF3
Formation energies (kJ/mol): SiF4 -1655; Sm 0; Si 0; SmF3 -1693.
ΔE = 3×(0) + 4×(-1693) − 3×(-1655) − 4×(0) = -1807 ± 40 kJ/mol